Crystal structures of Cs3SbF6 (calculated, ±7 meV/atom)

1) Fm-3m, 242.1 Å³ per formula unit, energy above the lowest 0 meV/atom; a = 9.893 Å
   Cs (0.750, 0.750, 0.250): 12 F at 3.51 Å
   Cs (0.500, 0.000, 0.500): 6 F at 2.77 Å
   Sb (0.500, 0.000, 0.000): 6 F at 2.18 Å
   F (0.720, 0.000, 0.000): 1 Sb at 2.18 Å, 5 Cs at 2.77–3.51 Å

2) R3m, 390.9 Å³ per formula unit, energy above the lowest 34 meV/atom; a = 11.634 Å, c = 10.006 Å
   Cs (0.167, 0.334, 0.836): 6 F at 2.85–3.21 Å, 1 Sb at 3.62 Å
   Sb (0.333, 0.667, 0.637): 6 F at 2.01–2.34 Å, 3 Cs at 3.62 Å
   F (0.555, 0.445, 0.240): 1 Sb at 2.34 Å, 3 Cs at 2.85–3.05 Å
   F (0.076, 0.924, 0.100): 1 Sb at 2.01 Å, 3 Cs at 2.99–3.21 Å


Crystal structures of Cs3ScF6 (±1.5 kcal/mol)

1) Fm-3m, 218.5 Å³ per formula unit, energy above the lowest 3.8 kcal/mol
   Cs: 12 F at 3.40 Å
   Cs: 6 F at 2.77 Å
   Sc: 6 F at 2.01 Å
   F: 1 Sc at 2.01 Å, 5 Cs at 2.77–3.40 Å
2) P4/mnc, 214.8 Å³ per formula unit, energy above the lowest 0.0 kcal/mol
   Cs: 12 F at 3.01–3.88 Å
   Cs: 6 F at 2.85 Å
   Sc: 6 F at 2.01 Å
   F: 1 Sc at 2.01 Å, 5 Cs at 2.85–3.88 Å
   F: 1 Sc at 2.02 Å, 5 Cs at 2.85–3.34 Å


Crystal structures of Cs3Tl2Br9 (±9 kJ/mol)

A) P2_1, 497.6 Å³ per formula unit, energy above the lowest 0.0 kJ/mol
   Cs: 11 to 12 Br at 3.59–4.41 Å
   Tl: 5 to 6 Br at 2.53–3.49 Å
   Br: 1 to 2 Tl at 2.53–3.49 Å, 2 to 4 Cs at 3.59–4.41 Å
B) P-3m1, 476.7 Å³ per formula unit, energy above the lowest 18.6 kJ/mol
   Cs: 12 Br at 3.78–3.88 Å
   Tl: 6 Br at 2.61–2.88 Å
   Br: 1 to 2 Tl at 2.61–2.88 Å, 4 Cs at 3.78–3.88 Å


Crystal structures of Cs3Y2H18N9 (±20 kJ/mol)

A) P-1, 374.2 Å³ per formula unit, relative energy 0.0 kJ/mol; a = 8.923 Å, b = 9.086 Å, c = 9.460 Å, α = 81.7 °, β = 81.9 °, γ = 83.8 °
   Cs: 12 N at 3.17–4.08 Å
   Y: 6 N at 2.30–2.47 Å
   H: 1 N at 1.01 Å
   N: 2 H at 1.01 Å, 1 to 2 Y at 2.30–2.47 Å, 4 Cs at 3.17–4.08 Å

B) P1, 398.1 Å³ per formula unit, relative energy 1306.9 kJ/mol; a = 9.290 Å, b = 9.296 Å, c = 9.298 Å, α = 94.2 °, β = 94.3 °, γ = 94.2 °
   Cs: 6 to 7 N at 2.90–4.11 Å, 8 to 9 H at 2.99–3.39 Å
   Y: 9 N at 2.25–2.84 Å
   H: 0 to 1 N at 1.02 Å, 0 to 3 Cs at 2.99–3.39 Å
   N: 0 to 2 H at 1.02 Å, 2 Y at 2.25–2.84 Å, 2 to 3 Cs at 2.90–4.11 Å, 0 to 2 N at 1.50–1.59 Å


Crystal structures of Cs3YF6 (±7 meV/atom)

A) Fm-3m, 238.8 Å³ per formula unit, energy above the lowest 0 meV/atom; a = 9.848 Å
   Cs (0.250, 0.250, 0.250): 12 F at 3.50 Å
   Cs (0.500, 0.500, 0.000): 6 F at 2.77 Å
   Y (0.000, 0.000, 0.500): 6 F at 2.15 Å
   F (0.219, 0.500, 0.000): 1 Y at 2.15 Å, 5 Cs at 2.77–3.50 Å
B) I4/mmm, 247.3 Å³ per formula unit, energy above the lowest 41 meV/atom; a = 7.010 Å, c = 10.066 Å
   Cs (0.000, 0.500, 0.250): 8 F at 2.86–3.52 Å
   Cs (0.500, 0.500, 0.000): 10 F at 2.82–3.76 Å
   Y (0.500, 0.500, 0.500): 6 F at 2.14–2.21 Å
   F (0.695, 0.000, 0.000): 1 Y at 2.14 Å, 4 Cs at 2.86–3.76 Å
   F (0.000, 0.000, 0.220): 1 Y at 2.21 Å, 5 Cs at 2.82–3.52 Å


Crystal structures of Cs3YO3 (±5 kJ/mol)

1) P2_1/c, 182.6 Å³ per formula unit, relative energy 0.0 kJ/mol; a = 8.078 Å, b = 7.492 Å, c = 12.108 Å, β = 94.4 °
   Cs (0.648, 0.841, 0.076): 5 O at 2.88–4.01 Å
   Cs (0.059, 0.122, 0.159): 7 O at 2.91–3.91 Å
   Cs (0.618, 0.317, 0.189): 5 O at 2.82–3.44 Å
   Y (0.156, 0.590, 0.071): 4 O at 2.10–2.20 Å
   O (0.249, 0.851, 0.053): 1 Y at 2.11 Å, 6 Cs at 2.91–3.44 Å
   O (0.889, 0.551, 0.087): 2 Y at 2.19 Å, 5 Cs at 2.91–3.91 Å
   O (0.293, 0.449, 0.197): 1 Y at 2.10 Å, 6 Cs at 2.82–4.01 Å
2) C2/m, 184.1 Å³ per formula unit, relative energy 9.7 kJ/mol; a = 7.879 Å, b = 12.582 Å, c = 7.560 Å, β = 100.7 °
   Cs (0.143, 0.500, 0.853): 5 O at 2.77–3.30 Å
   Cs (0.000, 0.792, 0.000): 6 O at 2.88–3.75 Å
   Cs (0.000, 0.736, 0.500): 6 O at 3.05–3.64 Å
   Y (0.327, 0.500, 0.347): 4 O at 2.11–2.19 Å
   O (0.394, 0.500, 0.641): 2 Y at 2.18 Å, 5 Cs at 2.77–3.75 Å
   O (0.199, 0.637, 0.231): 1 Y at 2.11 Å, 6 Cs at 2.88–3.32 Å